# Polymorphs of MgCu2GeS4 (calculated, machine-learned potential, ±1.2 kcal/mol)

1) I-42m, 153.4 Å³ per formula unit, relative energy 0.0 kcal/mol; a = 5.424 Å, c = 10.424 Å
   Mg (0.500, 0.500, 0.000): 4 S at 2.45 Å
   Cu (0.000, 0.500, 0.750): 4 S at 2.31 Å
   Ge (0.000, 0.000, 0.000): 4 S at 2.22 Å
   S (0.268, 0.732, 0.628): 1 Ge at 2.22 Å, 2 Cu at 2.31 Å, 1 Mg at 2.45 Å

2) I222, 162.9 Å³ per formula unit, relative energy 30.7 kcal/mol; a = 5.361 Å, b = 5.894 Å, c = 10.309 Å
   Mg (0.500, 0.000, 0.000): 4 S at 2.40 Å
   Cu (0.500, 0.000, 0.740): 4 S at 2.31–2.46 Å
   Ge (0.500, 0.500, 0.000): 4 S at 2.23 Å
   S (0.770, 0.228, 0.624): 1 Ge at 2.23 Å, 2 Cu at 2.31–2.46 Å, 1 Mg at 2.40 Å

3) Pmn2_1, 153.8 Å³ per formula unit, relative energy 0.2 kcal/mol; a = 7.610 Å, b = 6.498 Å, c = 6.221 Å
   Mg (0.000, 0.159, 0.996): 4 S at 2.42–2.45 Å
   Cu (0.749, 0.676, 0.006): 4 S at 2.30–2.33 Å
   Ge (0.000, 0.824, 0.499): 4 S at 2.22 Å
   S (0.765, 0.660, 0.375): 1 Ge at 2.22 Å, 2 Cu at 2.30–2.33 Å, 1 Mg at 2.45 Å
   S (0.000, 0.811, 0.856): 1 Ge at 2.22 Å, 2 Cu at 2.30 Å, 1 Mg at 2.42 Å
   S (0.000, 0.149, 0.389): 1 Ge at 2.22 Å, 2 Cu at 2.32 Å, 1 Mg at 2.45 Å